Crystal structures (computed, ±5 kJ/mol per atom)

### Mg6CdHfO8
Space group P4/mmm (No. 123), 16 atoms in the conventional cell
Cell: a = 4.388 Å, c = 8.878 Å
Hf ×1 at 0.0000 0.0000 0.5000
Mg ×1 at 0.5000 0.5000 0.0000
Mg ×1 at 0.5000 0.5000 0.5000
Mg ×4 at 0.5000 0.0000 0.7578
Cd ×1 at 0.0000 0.0000 0.0000
O ×2 at 0.0000 0.0000 0.7360
O ×2 at 0.5000 0.5000 0.7502
O ×2 at 0.5000 0.0000 0.0000
O ×2 at 0.5000 0.0000 0.5000
Volume 170.9 Å³ per formula unit, formation energy -3949 kJ/mol
Same arrangement of atoms: Mg6FeTiO8, NaMg6MnO8, Mg6HfVO8, Mg6YHfO8

### PrNi2Al5
Space group Immm (No. 71), 16 atoms in the conventional cell
Cell: a = 3.971 Å, b = 7.023 Å, c = 9.556 Å
Pr ×2 at 0.5000 0.5000 0.5000
Al ×2 at 0.0000 0.5000 0.0000
Al ×8 at 0.5000 0.3098 0.8417
Ni ×4 at 0.0000 0.5000 0.2384
Volume 133.2 Å³ per formula unit, formation energy -476 kJ/mol

### Li7Co3Mn2O12
Space group C2/m (No. 12), 48 atoms in the conventional cell
Cell: a = 14.896 Å, b = 2.830 Å, c = 11.742 Å, β = 126.20 °
Li ×4 at 0.0049 0.5000 0.2632
Li ×4 at 0.1494 0.0000 0.7145
Li ×4 at 0.3294 0.5000 0.7336
Li ×2 at 0.0000 0.5000 0.5000
Mn ×4 at 0.3338 0.5000 0.9983
Co ×4 at 0.8374 0.0000 0.5036
Co ×2 at 0.5000 0.0000 0.0000
O ×4 at 0.3237 0.0000 0.8829
O ×4 at 0.0113 0.0000 0.3812
O ×4 at 0.1720 0.5000 0.8946
O ×4 at 0.8315 0.5000 0.3909
O ×4 at 0.1738 0.5000 0.3922
O ×4 at 0.0129 0.0000 0.8870
Volume 199.8 Å³ per formula unit, formation energy -4295 kJ/mol

### Mg14NbCo
Space group P-6m2 (No. 187), 16 atoms in the conventional cell
Cell: a = 6.231 Å, c = 9.855 Å
Mg ×3 at 0.9974 0.4987 0.0000
Mg ×3 at 0.0069 0.5035 0.5000
Mg ×6 at 0.1576 0.8424 0.2446
Mg ×2 at 0.6667 0.3333 0.2564
Nb ×1 at 0.0000 0.0000 0.5000
Co ×1 at 0.0000 0.0000 0.0000
Volume 331.4 Å³ per formula unit, formation energy 202 kJ/mol
Same arrangement of atoms: Mg14YNi, Mg14MnBi, Mg14YMo, NaMg14W